## Relaxed crystal structures (calculated, ±5 kJ/mol per atom)

### CeSm3
Space group Pm-3m (No. 221), 4 atoms in the conventional cell
Cell: a = 5.062 Å
Ce ×1 at 0.0000 0.0000 0.0000
Sm ×3 at 0.0000 0.5000 0.5000
Volume 129.7 Å³ per formula unit, formation energy 14 kJ/mol
Same arrangement of atoms: YAl3, CsLa3, TiIr3, PmPd3

---

### CeSm
Space group P6_3/mmc (No. 194), 4 atoms in the conventional cell
Cell: a = 3.563 Å, c = 11.849 Å
Ce ×2 at 0.6667 0.3333 0.7500
Sm ×2 at 0.0000 0.0000 0.0000
Volume 65.1 Å³ per formula unit, formation energy 5 kJ/mol

---

### CeSm3
Space group P6_3/mmc (No. 194), 8 atoms in the conventional cell
Cell: a = 7.237 Å, c = 5.813 Å
Ce ×2 at 0.6667 0.3333 0.2500
Sm ×6 at 0.3322 0.1661 0.7500
Volume 131.8 Å³ per formula unit, formation energy 14 kJ/mol
Same arrangement of atoms: WRu3, ZrTi3

---

### Ce5Sn3
Space group I4/mcm (No. 140), 32 atoms in the conventional cell
Cell: a = 12.551 Å, c = 6.134 Å
Ce ×16 at 0.7809 0.9162 0.0000
Ce ×4 at 0.5000 0.0000 0.7500
Sn ×8 at 0.6604 0.1604 0.0000
Sn ×4 at 0.0000 0.0000 0.2500
Volume 241.6 Å³ per formula unit, formation energy -625 kJ/mol
Same arrangement of atoms: Nb5Ga3, Pr5Tl3, W5Ge3, V5Si3

---

### Ce5Sn3
Space group P6_3/mcm (No. 193), 16 atoms in the conventional cell
Cell: a = 9.350 Å, c = 6.730 Å
Ce ×4 at 0.3333 0.6667 0.5000
Ce ×6 at 0.0000 0.7535 0.2500
Sn ×6 at 0.0000 0.3919 0.2500
Volume 254.8 Å³ per formula unit, formation energy -608 kJ/mol
Same arrangement of atoms: Tm5Pt3, Sr5Sb3, Hf5Ge3, Ho5Ge3

---

### Ce3Sn7
Space group Cmmm (No. 65), 20 atoms in the conventional cell
Cell: a = 4.492 Å, b = 25.559 Å, c = 4.591 Å
Ce ×4 at 0.5000 0.6850 0.5000
Ce ×2 at 0.5000 0.5000 0.5000
Sn ×4 at 0.5000 0.7895 0.0000
Sn ×4 at 0.5000 0.5955 0.0000
Sn ×2 at 0.5000 0.0000 0.0000
Sn ×4 at 0.0000 0.5949 0.5000
Volume 263.5 Å³ per formula unit, formation energy -709 kJ/mol